Relaxed crystal structures (computed, ±1.2 kcal/mol per atom)

### WCoTl
Space group F-43m (No. 216), 12 atoms in the conventional cell
Cell: a = 6.140 Å
Tl ×4 at 0.7500 0.7500 0.2500; neighbours 4 W at 2.66 Å, 6 Co at 3.07 Å
Co ×4 at 0.7500 0.2500 0.2500; neighbours 4 W at 2.66 Å, 6 Tl at 3.07 Å
W ×4 at 0.0000 0.0000 0.0000; neighbours 4 Tl at 2.66 Å, 4 Co at 2.66 Å
Volume 57.9 Å³ per formula unit, formation energy 91 kcal/mol

### CoCN6Cl2
Space group P-1 (No. 2), 20 atoms in the conventional cell
Cell: a = 5.665 Å, b = 6.547 Å, c = 11.000 Å, α = 84.11 °, β = 80.88 °, γ = 89.84 °
Co ×2 at 0.1055 0.4273 0.9187; neighbours 4 N at 1.76–1.92 Å, 1 Co at 2.28 Å
C ×2 at 0.6344 0.3554 0.8228; neighbours 2 N at 1.16–1.35 Å
N ×2 at 0.8858 0.7809 0.6854; neighbours 1 N at 1.10 Å
N ×2 at 0.8392 0.2949 0.7568; neighbours 1 N at 1.24 Å, 1 C at 1.35 Å
N ×2 at 0.0407 0.3055 0.7869; neighbours 1 N at 1.24 Å, 1 Co at 1.81 Å
N ×2 at 0.5605 0.6017 0.1402; neighbours 1 C at 1.16 Å, 1 Co at 1.92 Å
N ×2 at 0.0304 0.8791 0.6315; neighbours 1 N at 1.10 Å
N ×2 at 0.8960 0.3097 0.0405; neighbours 1 Cl at 1.67 Å, 2 Co at 1.76–1.82 Å
Cl ×2 at 0.6175 0.5724 0.4316; neighbours 1 Cl at 2.00 Å
Cl ×2 at 0.7084 0.1074 0.0703; neighbours 1 N at 1.67 Å
Volume 200.3 Å³ per formula unit, formation energy 127 kcal/mol

### Na4V3O8
Space group P-1 (No. 2), 30 atoms in the conventional cell
Cell: a = 4.111 Å, b = 7.175 Å, c = 11.266 Å, α = 98.57 °, β = 90.08 °, γ = 90.05 °
Na ×2 at 0.2498 0.2169 0.6592; neighbours 7 O at 2.36–2.78 Å
Na ×2 at 0.2515 0.0673 0.3730; neighbours 8 O at 2.18–2.96 Å
Na ×2 at 0.7492 0.6363 0.0371; neighbours 7 O at 2.29–2.85 Å
Na ×2 at 0.7519 0.4888 0.7333; neighbours 6 O at 2.13–2.64 Å
V ×2 at 0.7500 0.0708 0.9118; neighbours 6 O at 1.67–2.09 Å
V ×2 at 0.7509 0.3611 0.4481; neighbours 6 O at 1.70–2.16 Å
V ×2 at 0.7465 0.2155 0.1856; neighbours 6 O at 1.78–2.09 Å
O ×2 at 0.2501 0.0377 0.9264; neighbours 4 V at 2.05–2.09 Å, 1 Na at 2.31 Å
O ×2 at 0.7500 0.2090 0.8047; neighbours 1 V at 1.67 Å, 6 Na at 2.27–2.84 Å
O ×2 at 0.7488 0.2103 0.5514; neighbours 1 V at 1.70 Å, 6 Na at 2.28–2.96 Å
O ×2 at 0.7520 0.1078 0.3182; neighbours 2 V at 1.78–2.16 Å, 3 Na at 2.18–2.38 Å
O ×2 at 0.2512 0.1821 0.1718; neighbours 3 V at 1.92–2.09 Å, 3 Na at 2.44–2.85 Å
O ×2 at 0.2522 0.5483 0.7086; neighbours 2 V at 1.92–1.97 Å, 3 Na at 2.13–2.36 Å
O ×2 at 0.2494 0.3948 0.4560; neighbours 3 V at 1.92–2.08 Å, 3 Na at 2.40–2.78 Å
O ×2 at 0.2481 0.6889 0.9590; neighbours 2 V at 1.86–2.08 Å, 3 Na at 2.29–2.34 Å
Volume 164.3 Å³ per formula unit, formation energy −796 kcal/mol

### Mn3B7ClO13
Space group Pca2_1 (No. 29), 96 atoms in the conventional cell
Cell: a = 8.641 Å, b = 8.648 Å, c = 12.247 Å
Mn ×4 at 0.4812 0.5348 0.4991; neighbours 4 O at 2.08–2.15 Å, 1 Cl at 2.60 Å
Mn ×4 at 0.7619 0.2523 0.2196; neighbours 4 O at 2.08–2.14 Å, 1 Cl at 2.59 Å
Mn ×4 at 0.9828 0.0352 0.5028; neighbours 4 O at 2.09–2.16 Å, 1 Cl at 2.61 Å
B ×4 at 0.7529 0.5995 0.6692; neighbours 4 O at 1.45–1.55 Å
B ×4 at 0.0033 0.5045 0.2490; neighbours 4 O at 1.45–1.49 Å
B ×4 at 0.4576 0.2492 0.3509; neighbours 3 O at 1.37 Å
B ×4 at 0.2578 0.2469 0.4962; neighbours 4 O at 1.45–1.49 Å
B ×4 at 0.0025 0.9966 0.2503; neighbours 4 O at 1.45–1.49 Å
B ×4 at 0.9035 0.7502 0.8200; neighbours 4 O at 1.44–1.54 Å
B ×4 at 0.2468 0.0983 0.1700; neighbours 4 O at 1.44–1.55 Å
Cl ×4 at 0.7710 0.2501 0.5091; neighbours 3 Mn at 2.59–2.61 Å
O ×4 at 0.6161 0.6749 0.9342; neighbours 2 B at 1.37–1.49 Å, 1 Mn at 2.15 Å
O ×4 at 0.4704 0.8406 0.2730; neighbours 2 B at 1.46 Å, 1 Mn at 2.08 Å
O ×4 at 0.8174 0.6372 0.0652; neighbours 2 B at 1.45 Å, 1 Mn at 2.11 Å
O ×4 at 0.6436 0.8202 0.4223; neighbours 2 B at 1.45 Å, 1 Mn at 2.11 Å
O ×4 at 0.6612 0.4866 0.7276; neighbours 2 B at 1.45 Å, 1 Mn at 2.13 Å
O ×4 at 0.5345 0.9086 0.8516; neighbours 2 B at 1.37–1.49 Å, 1 Mn at 2.16 Å
O ×4 at 0.0417 0.6684 0.2760; neighbours 2 B at 1.37–1.49 Å, 1 Mn at 2.14 Å
O ×4 at 0.1770 0.1253 0.0637; neighbours 2 B at 1.45 Å, 1 Mn at 2.09 Å
O ×4 at 0.5924 0.5371 0.1525; neighbours 2 B at 1.46 Å, 1 Mn at 2.08 Å
O ×4 at 0.8342 0.0246 0.7256; neighbours 2 B at 1.44 Å, 1 Mn at 2.14 Å
O ×4 at 0.0483 0.4071 0.3401; neighbours 2 B at 1.44 Å, 1 Mn at 2.09 Å
O ×4 at 0.2700 0.2500 0.7366; neighbours 3 B at 1.54 Å
O ×4 at 0.5908 0.9420 0.6581; neighbours 2 B at 1.45 Å, 1 Mn at 2.13 Å
Volume 228.8 Å³ per formula unit, formation energy −1450 kcal/mol

### Na20Zn8Sn11
Space group C2 (No. 5), 156 atoms in the conventional cell
Cell: a = 16.003 Å, b = 9.182 Å, c = 27.495 Å, β = 102.92 °
Na ×4 at 0.7066 0.4766 0.9350; neighbours 4 Zn at 3.15–3.34 Å, 5 Sn at 3.15–3.64 Å, 6 Na at 3.43–3.86 Å
Na ×4 at 0.2932 0.5197 0.5597; neighbours 4 Sn at 3.18–3.40 Å, 5 Zn at 3.19–3.26 Å, 6 Na at 3.44–3.83 Å
Na ×4 at 0.7016 0.1036 0.9352; neighbours 5 Sn at 3.13–3.51 Å, 3 Zn at 3.24–3.34 Å, 7 Na at 3.43–4.05 Å
Na ×4 at 0.2927 0.9030 0.5600; neighbours 4 Sn at 3.17–3.39 Å, 4 Zn at 3.20–3.32 Å, 7 Na at 3.44–4.00 Å
Na ×4 at 0.5128 0.2843 0.9353; neighbours 6 Sn at 3.16–3.61 Å, 3 Zn at 3.27–3.31 Å, 6 Na at 3.45–3.85 Å
Na ×4 at 0.4841 0.7111 0.5596; neighbours 5 Zn at 3.12–3.22 Å, 4 Sn at 3.17–3.41 Å, 6 Na at 3.43–3.83 Å
Na ×4 at 0.0939 0.9017 0.2525; neighbours 1 Zn at 2.87 Å, 3 Sn at 3.11–3.80 Å, 7 Na at 3.36–3.73 Å
Na ×4 at 0.4066 0.5944 0.2523; neighbours 1 Zn at 2.87 Å, 2 Sn at 3.10–3.12 Å, 7 Na at 3.34–3.75 Å
Na ×4 at 0.5647 0.7644 0.1923; neighbours 4 Sn at 3.23–3.45 Å, 1 Zn at 3.23 Å, 9 Na at 3.42–3.73 Å
Na ×4 at 0.4351 0.2310 0.3158; neighbours 4 Sn at 3.25–3.35 Å, 1 Zn at 3.25 Å, 9 Na at 3.43–3.77 Å
Na ×4 at 0.7856 0.8101 0.1929; neighbours 4 Sn at 3.24–3.44 Å, 9 Na at 3.44–4.05 Å
Na ×4 at 0.2147 0.1900 0.3142; neighbours 4 Sn at 3.27–3.48 Å, 9 Na at 3.40–4.00 Å
Na ×4 at 0.6570 0.4750 0.1464; neighbours 5 Sn at 3.32–3.58 Å, 7 Na at 3.36–3.76 Å, 1 Zn at 3.39 Å
Na ×4 at 0.3433 0.5267 0.3594; neighbours 4 Sn at 3.28–3.36 Å, 2 Zn at 3.34–3.39 Å, 7 Na at 3.38–3.77 Å
Na ×4 at 0.6549 0.1005 0.1475; neighbours 4 Sn at 3.22–3.37 Å, 2 Zn at 3.26–3.56 Å, 7 Na at 3.36–3.73 Å
Na ×4 at 0.3438 0.9044 0.3599; neighbours 4 Sn at 3.29–3.34 Å, 2 Zn at 3.31 Å, 7 Na at 3.40–3.66 Å
Na ×4 at 0.8464 0.2836 0.1466; neighbours 3 Zn at 3.23–3.60 Å, 4 Sn at 3.30–3.39 Å, 7 Na at 3.34–3.73 Å
Na ×4 at 0.1536 0.7171 0.3602; neighbours 4 Sn at 3.28–3.35 Å, 2 Zn at 3.33 Å, 7 Na at 3.36–3.76 Å
Na ×4 at 0.4749 0.1158 0.1913; neighbours 4 Sn at 3.24–3.48 Å, 9 Na at 3.36–3.96 Å
Na ×4 at 0.5245 0.8816 0.3146; neighbours 4 Sn at 3.27–3.50 Å, 9 Na at 3.40–4.00 Å
Zn ×4 at 0.8420 0.2945 0.0194; neighbours 2 Zn at 2.73–2.84 Å, 4 Sn at 2.76–2.97 Å, 5 Na at 3.24–3.48 Å
Zn ×4 at 0.1569 0.7147 0.4817; neighbours 3 Sn at 2.75–2.79 Å, 3 Zn at 2.77–2.83 Å, 5 Na at 3.19–3.33 Å
Zn ×4 at 0.2508 0.7496 0.2527; neighbours 2 Sn at 2.55 Å, 5 Na at 2.87–3.60 Å
Zn ×4 at 0.5856 0.0258 0.0178; neighbours 2 Zn at 2.70–2.73 Å, 4 Sn at 2.79–2.87 Å, 5 Na at 3.27–3.56 Å
Zn ×4 at 0.4116 0.9659 0.4811; neighbours 4 Sn at 2.77–2.84 Å, 2 Zn at 2.79–2.82 Å, 5 Na at 3.22–3.31 Å
Zn ×4 at 0.4727 0.6339 0.0844; neighbours 5 Sn at 2.63–3.10 Å, 1 Zn at 2.84 Å, 5 Na at 3.15–3.39 Å
Zn ×4 at 0.5226 0.3713 0.4238; neighbours 3 Zn at 2.67–2.77 Å, 3 Sn at 2.68–2.88 Å, 5 Na at 3.16–3.34 Å
Zn ×4 at 0.4150 0.4643 0.4833; neighbours 4 Zn at 2.67–2.83 Å, 2 Sn at 2.78–2.82 Å, 5 Na at 3.12–3.39 Å
Sn ×4 at 0.8256 0.4889 0.2417; neighbours 1 Zn at 2.55 Å, 8 Na at 3.24–3.50 Å
Sn ×4 at 0.1739 0.5112 0.2628; neighbours 1 Zn at 2.56 Å, 9 Na at 3.22–3.80 Å
Sn ×4 at 0.4751 0.9416 0.0822; neighbours 4 Zn at 2.77–2.87 Å, 1 Sn at 2.92 Å, 6 Na at 3.13–3.45 Å
Sn ×4 at 0.5244 0.0576 0.4209; neighbours 4 Zn at 2.79–2.88 Å, 1 Sn at 2.95 Å, 6 Na at 3.19–3.34 Å
Sn ×4 at 0.6853 0.2738 0.0453; neighbours 2 Zn at 2.76–2.79 Å, 1 Sn at 2.93 Å, 9 Na at 3.21–3.64 Å
Sn ×4 at 0.3165 0.7134 0.4582; neighbours 3 Zn at 2.77 Å, 9 Na at 3.29–3.41 Å
Sn ×4 at 0.6364 0.7892 0.0852; neighbours 3 Zn at 2.85–2.98 Å, 2 Sn at 2.92 Å, 6 Na at 3.19–3.40 Å
Sn ×4 at 0.3653 0.2195 0.4218; neighbours 4 Zn at 2.75–2.87 Å, 1 Sn at 2.95 Å, 6 Na at 3.17–3.39 Å
Sn ×4 at 0.9514 0.9601 0.1569; neighbours 1 Zn at 2.63 Å, 9 Na at 3.12–3.39 Å
Sn ×4 at 0.5479 0.5334 0.3475; neighbours 1 Zn at 2.68 Å, 9 Na at 3.10–3.36 Å
Sn ×4 at 0.5929 0.5463 0.0155; neighbours 3 Zn at 2.76–3.10 Å, 3 Sn at 2.90–2.93 Å, 5 Na at 3.23–3.58 Å
Volume 984.5 Å³ per formula unit, formation energy −187 kcal/mol

### Li2CrTi3O8
Space group P4_332 (No. 212), 56 atoms in the conventional cell
Cell: a = 8.316 Å
Li ×8 at 0.5004 0.5004 0.5004; neighbours 4 O at 1.97–1.99 Å
Ti ×12 at 0.6275 0.6225 0.1250; neighbours 6 O at 1.97–2.00 Å
Cr ×4 at 0.6250 0.3750 0.8750; neighbours 6 O at 1.99 Å
O ×24 at 0.6131 0.6138 0.8877; neighbours 2 Ti at 1.97 Å, 1 Li at 1.97 Å, 1 Cr at 1.99 Å
O ×8 at 0.6120 0.1120 0.3880; neighbours 1 Li at 1.99 Å, 3 Ti at 2.00 Å
Volume 143.8 Å³ per formula unit, formation energy −947 kcal/mol